# Crystal structures of CrFeO3 (computed, machine-learned potential, ±3 kJ/mol)

1) P1, 57.4 Å³ per formula unit, energy above the lowest 157.2 kJ/mol; a = 9.434 Å, b = 9.851 Å, c = 9.978 Å, α = 83.4 °, β = 87.0 °, γ = 86.4 °
   Cr: 4 to 6 O at 1.69–2.25 Å
   Fe: 4 to 6 O at 1.84–2.59 Å
   O: 0 to 4 Fe at 1.84–2.59 Å, 0 to 3 Cr at 1.69–2.25 Å

2) P1, 54.6 Å³ per formula unit, energy above the lowest 129.5 kJ/mol; a = 8.689 Å, b = 10.110 Å, c = 10.273 Å, α = 81.5 °, β = 79.3 °, γ = 83.7 °
   Cr: 5 to 6 O at 1.83–2.22 Å, 0 to 1 Cr at 2.59 Å
   Fe: 4 to 6 O at 1.82–2.40 Å
   O: 0 to 4 Fe at 1.82–2.40 Å, 0 to 3 Cr at 1.83–2.22 Å

3) R-3, 48.9 Å³ per formula unit, energy above the lowest 0.0 kJ/mol; a = 4.992 Å, c = 13.584 Å
   Cr: 6 O at 1.97–1.99 Å
   Fe: 6 O at 1.93–2.12 Å
   O: 2 Fe at 1.93–2.12 Å, 2 Cr at 1.97–1.99 Å

4) P1, 59.9 Å³ per formula unit, energy above the lowest 183.9 kJ/mol; a = 9.460 Å, b = 10.024 Å, c = 10.183 Å, α = 92.3 °, β = 92.1 °, γ = 96.5 °
   Cr: 5 to 6 O at 1.76–2.31 Å, 0 to 1 Fe at 2.62 Å, 0 to 1 Cr at 2.56 Å
   Fe: 4 to 6 O at 1.84–2.57 Å, 0 to 1 Cr at 2.62 Å, 0 to 1 Fe at 2.64 Å
   O: 0 to 4 Fe at 1.84–2.57 Å, 0 to 4 Cr at 1.76–2.31 Å, 0 to 1 O at 1.48 Å

---

# Crystal structures of Cr3Fe2O12 (±7 meV/atom)

a) Pbcn, 245.6 Å³ per formula unit, energy above the lowest 2 meV/atom; a = 12.195 Å, b = 8.972 Å, c = 8.979 Å
   Cr: 4 O at 1.64 Å
   Fe: 6 O at 1.95–2.00 Å
   O: 1 Cr at 1.64 Å, 1 Fe at 1.95–2.00 Å

b) P2_1/c, 238.1 Å³ per formula unit, energy above the lowest 0 meV/atom; a = 8.721 Å, b = 8.992 Å, c = 14.857 Å, β = 125.2 °
   Cr: 4 O at 1.64–1.65 Å
   Fe: 6 O at 1.95–2.02 Å
   O: 1 Cr at 1.64–1.65 Å, 1 Fe at 1.95–2.02 Å

c) P-1, 228.5 Å³ per formula unit, energy above the lowest 8 meV/atom; a = 6.580 Å, b = 8.206 Å, c = 9.722 Å, α = 108.1 °, β = 104.7 °, γ = 102.5 °
   Cr: 4 O at 1.57–1.72 Å
   Fe: 6 O at 1.85–2.09 Å
   O: 1 Cr at 1.57–1.72 Å, 0 to 2 Fe at 1.85–2.09 Å

---

# Crystal structures of Li5Cr3FeO8

A) R-3m, 146.4 Å³ per formula unit, relative energy 40 meV/atom; a = 5.868 Å, c = 14.731 Å
   Li: 3 to 6 O at 1.78–2.18 Å
   Cr: 6 O at 2.01–2.03 Å
   Fe: 6 O at 2.09 Å
   O: 2 to 3 Cr at 2.01–2.03 Å, 3 Li at 1.78–2.18 Å, 0 to 1 Fe at 2.09 Å

B) P2_13, 143.5 Å³ per formula unit, relative energy 0 meV/atom; a = 8.311 Å
   Li: 4 to 6 O at 1.87–2.38 Å
   Cr: 6 O at 1.99–2.01 Å
   Fe: 6 O at 2.12 Å
   O: 3 to 4 Li at 1.87–2.38 Å, 2 to 3 Cr at 1.99–2.01 Å, 0 to 1 Fe at 2.12 Å

C) R3m, 143.4 Å³ per formula unit, relative energy 9 meV/atom; a = 5.853 Å, c = 14.500 Å
   Li: 4 to 6 O at 1.86–2.36 Å
   Cr: 6 O at 2.00–2.03 Å
   Fe: 6 O at 2.10 Å
   O: 3 to 4 Li at 1.86–2.36 Å, 2 to 3 Cr at 2.00–2.03 Å, 0 to 1 Fe at 2.10 Å

---

# Crystal structures of CrFe3 (±0.6 kcal/mol)

a) Pm-3m, 45.5 Å³ per formula unit, relative energy 0.4 kcal/mol
   Cr: 12 Fe at 2.52 Å
   Fe: 4 Cr at 2.52 Å, 8 Fe at 2.52 Å

b) Fm-3m, 46.5 Å³ per formula unit, relative energy 0.0 kcal/mol
   Cr: 14 Fe at 2.47–2.85 Å
   Fe: 10 Fe at 2.47–2.85 Å, 4 Cr at 2.47 Å
   Fe: 8 Fe at 2.47 Å, 6 Cr at 2.85 Å